Crystal structures (computed, from a machine-learned potential, ±0.05 eV per atom)

AlGePS2O12
Space group Cc (No. 9), 204 atoms in the conventional cell
Cell: a = 13.978 Å, b = 8.054 Å, c = 21.096 Å, β = 90.08 °
Al ×4 at 0.4986 0.4980 0.3616; neighbours 6 O at 1.80–1.95 Å
Al ×4 at 0.1719 0.4989 0.6840; neighbours 6 O at 1.79–1.93 Å
Al ×4 at 0.3277 0.0011 0.0255; neighbours 6 O at 1.78–1.93 Å
Ge ×4 at 0.0022 0.0042 0.6495; neighbours 6 O at 1.78–1.91 Å
Ge ×4 at 0.1654 0.5059 0.9743; neighbours 6 O at 1.78–1.92 Å
Ge ×4 at 0.3289 0.9798 0.3108; neighbours 6 O at 1.77–1.93 Å
P ×4 at 0.3603 0.6324 0.2510; neighbours 4 O at 1.50–1.56 Å
P ×4 at 0.1644 0.2112 0.5833; neighbours 4 O at 1.50–1.55 Å
P ×4 at 0.1865 0.1489 0.9174; neighbours 4 O at 1.49–1.55 Å
S ×4 at 0.0004 0.7081 0.2529; neighbours 4 O at 1.45–1.49 Å
S ×4 at 0.1438 0.1400 0.2506; neighbours 4 O at 1.44–1.49 Å
S ×4 at 0.0229 0.6463 0.5839; neighbours 4 O at 1.45–1.48 Å
S ×4 at 0.3123 0.6404 0.5812; neighbours 4 O at 1.45–1.48 Å
S ×4 at 0.3321 0.7176 0.9187; neighbours 4 O at 1.44–1.47 Å
S ×4 at 0.4760 0.1477 0.9189; neighbours 4 O at 1.44–1.48 Å
O ×4 at 0.0153 0.8035 0.3103; neighbours 1 S at 1.45 Å, 1 Al at 1.92 Å
O ×4 at 0.4017 0.5700 0.3125; neighbours 1 P at 1.51 Å, 1 Al at 1.80 Å
O ×4 at 0.0910 0.1153 0.3088; neighbours 1 S at 1.45 Å, 1 Al at 1.95 Å
O ×4 at 0.4623 0.6869 0.7007; neighbours 1 S at 1.49 Å, 1 Ge at 1.91 Å
O ×4 at 0.1140 0.9803 0.7006; neighbours 1 S at 1.49 Å, 1 Ge at 1.91 Å
O ×4 at 0.4392 0.3624 0.6992; neighbours 1 P at 1.56 Å, 1 Ge at 1.78 Å
O ×4 at 0.1993 0.3255 0.6345; neighbours 1 P at 1.50 Å, 1 Al at 1.79 Å
O ×4 at 0.0583 0.5407 0.6344; neighbours 1 S at 1.45 Å, 1 Al at 1.93 Å
O ×4 at 0.2373 0.6505 0.6286; neighbours 1 S at 1.45 Å, 1 Al at 1.92 Å
O ×4 at 0.1506 0.6911 0.0205; neighbours 1 P at 1.55 Å, 1 Ge at 1.79 Å
O ×4 at 0.2743 0.4266 0.0208; neighbours 1 S at 1.48 Å, 1 Ge at 1.92 Å
O ×4 at 0.0758 0.3823 0.0241; neighbours 1 S at 1.48 Å, 1 Ge at 1.92 Å
O ×4 at 0.3262 0.8043 0.9782; neighbours 1 S at 1.44 Å, 1 Al at 1.87 Å
O ×4 at 0.2486 0.1037 0.9722; neighbours 1 P at 1.49 Å, 1 Al at 1.78 Å
O ×4 at 0.4334 0.0713 0.9737; neighbours 1 S at 1.44 Å, 1 Al at 1.92 Å
O ×4 at 0.3165 0.1736 0.3638; neighbours 1 S at 1.47 Å, 1 Ge at 1.93 Å
O ×4 at 0.4364 0.9187 0.3589; neighbours 1 S at 1.48 Å, 1 Ge at 1.88 Å
O ×4 at 0.2414 0.8683 0.3541; neighbours 1 P at 1.55 Å, 1 Ge at 1.77 Å
O ×4 at 0.4243 0.3627 0.4146; neighbours 1 S at 1.44 Å, 1 Al at 1.88 Å
O ×4 at 0.4658 0.6736 0.4200; neighbours 1 S at 1.45 Å, 1 Al at 1.93 Å
O ×4 at 0.0971 0.9535 0.4136; neighbours 1 P at 1.50 Å, 1 Al at 1.80 Å
O ×4 at 0.0624 0.1444 0.5974; neighbours 1 P at 1.55 Å, 1 Ge at 1.79 Å
O ×4 at 0.0410 0.8244 0.5970; neighbours 1 S at 1.48 Å, 1 Ge at 1.90 Å
O ×4 at 0.3886 0.5231 0.5994; neighbours 1 S at 1.47 Å, 1 Ge at 1.91 Å
O ×4 at 0.0904 0.3690 0.7364; neighbours 1 S at 1.45 Å, 1 Al at 1.90 Å
O ×4 at 0.1316 0.6904 0.7300; neighbours 1 S at 1.44 Å, 1 Al at 1.91 Å
O ×4 at 0.2763 0.4736 0.7326; neighbours 1 P at 1.50 Å, 1 Al at 1.79 Å
O ×4 at 0.2550 0.5930 0.9159; neighbours 1 S at 1.47 Å, 1 Ge at 1.89 Å
O ×4 at 0.1615 0.3342 0.9210; neighbours 1 P at 1.53 Å, 1 Ge at 1.78 Å
O ×4 at 0.0777 0.6017 0.9161; neighbours 1 S at 1.47 Å, 1 Ge at 1.90 Å
O ×4 at 0.2328 0.9307 0.0753; neighbours 1 P at 1.50 Å, 1 Al at 1.79 Å
O ×4 at 0.3535 0.1960 0.0721; neighbours 1 S at 1.45 Å, 1 Al at 1.89 Å
O ×4 at 0.4217 0.8845 0.0754; neighbours 1 S at 1.45 Å, 1 Al at 1.93 Å
O ×4 at 0.4261 0.0813 0.2608; neighbours 1 S at 1.47 Å, 1 Ge at 1.91 Å
O ×4 at 0.3322 0.8168 0.2541; neighbours 1 P at 1.54 Å, 1 Ge at 1.78 Å
O ×4 at 0.2470 0.1067 0.2589; neighbours 1 S at 1.48 Å, 1 Ge at 1.88 Å
Volume 197.9 Å³ per formula unit, formation energy -35.17 eV per formula unit

PrAlGe2O7
Space group P2_1/c (No. 14), 44 atoms in the conventional cell
Cell: a = 7.207 Å, b = 6.517 Å, c = 12.711 Å, β = 117.47 °
Pr ×4 at 0.2632 0.3532 0.5258; neighbours 9 O at 2.35–2.70 Å
Al ×4 at 0.2867 0.3964 0.2697; neighbours 5 O at 1.78–1.92 Å
Ge ×4 at 0.2911 0.6564 0.0491; neighbours 4 O at 1.70–1.77 Å
Ge ×4 at 0.1983 0.9095 0.2806; neighbours 4 O at 1.74–1.80 Å
O ×4 at 0.0711 0.3771 0.3016; neighbours 1 Ge at 1.74 Å, 1 Al at 1.78 Å, 1 Pr at 2.53 Å
O ×4 at 0.0923 0.8226 0.0238; neighbours 1 Ge at 1.70 Å, 2 Pr at 2.35–2.44 Å
O ×4 at 0.7241 0.6145 0.2774; neighbours 1 Ge at 1.74 Å, 1 Al at 1.92 Å, 1 Pr at 2.47 Å
O ×4 at 0.2531 0.9969 0.4264; neighbours 2 Ge at 1.76–1.80 Å, 1 Pr at 2.63 Å
O ×4 at 0.2995 0.4493 0.1360; neighbours 1 Ge at 1.73 Å, 1 Al at 1.78 Å, 1 Pr at 2.36 Å
O ×4 at 0.4959 0.8360 0.0854; neighbours 1 Ge at 1.77 Å, 1 Al at 1.83 Å, 2 Pr at 2.51–2.70 Å
O ×4 at 0.3395 0.6809 0.3129; neighbours 1 Ge at 1.74 Å, 1 Al at 1.92 Å, 1 Pr at 2.65 Å
Volume 132.4 Å³ per formula unit, formation energy -30.83 eV per formula unit

SmAlGe2O7
Space group P2_1/c (No. 14), 44 atoms in the conventional cell
Cell: a = 7.157 Å, b = 6.489 Å, c = 12.622 Å, β = 117.59 °
Sm ×4 at 0.7627 0.3522 0.5269; neighbours 9 O at 2.31–2.69 Å
Al ×4 at 0.7884 0.3986 0.2705; neighbours 5 O at 1.78–1.92 Å
Ge ×4 at 0.7888 0.6575 0.0474; neighbours 4 O at 1.70–1.77 Å
Ge ×4 at 0.6977 0.9111 0.2787; neighbours 4 O at 1.74–1.80 Å
O ×4 at 0.5738 0.3788 0.3049; neighbours 1 Ge at 1.74 Å, 1 Al at 1.78 Å, 1 Sm at 2.49 Å
O ×4 at 0.5908 0.8260 0.0234; neighbours 1 Ge at 1.70 Å, 2 Sm at 2.31–2.41 Å
O ×4 at 0.2221 0.6169 0.2783; neighbours 1 Ge at 1.74 Å, 1 Al at 1.92 Å, 1 Sm at 2.42 Å
O ×4 at 0.7501 0.9995 0.4249; neighbours 2 Ge at 1.76–1.80 Å, 1 Sm at 2.61 Å
O ×4 at 0.7968 0.4488 0.1343; neighbours 1 Ge at 1.73 Å, 1 Al at 1.78 Å, 1 Sm at 2.33 Å
O ×4 at 0.9936 0.8392 0.0829; neighbours 1 Ge at 1.77 Å, 1 Al at 1.83 Å, 2 Sm at 2.48–2.69 Å
O ×4 at 0.8421 0.6832 0.3126; neighbours 1 Ge at 1.74 Å, 1 Al at 1.91 Å, 1 Sm at 2.62 Å
Volume 129.9 Å³ per formula unit, formation energy -30.85 eV per formula unit

Sr3Al2Ge3O12
Space group Ia-3d (No. 230), 160 atoms in the conventional cell
Cell: a = 12.359 Å
Sr ×24 at 0.3750 0.0000 0.7500; neighbours 8 O at 2.44–2.60 Å
Al ×16 at 0.2500 0.7500 0.7500; neighbours 6 O at 1.94 Å
Ge ×24 at 0.2500 0.8750 0.0000; neighbours 4 O at 1.77 Å
O ×96 at 0.4557 0.6463 0.9630; neighbours 1 Ge at 1.77 Å, 1 Al at 1.94 Å, 2 Sr at 2.44–2.60 Å
Volume 236.0 Å³ per formula unit, formation energy -57.23 eV per formula unit
Same arrangement of atoms: Ca3Fe2Ge3O12, Li3Pr3Te2O12, Mg3Mo2Si3O12, Ag2Zn3Ge3O12

YAlGeO5
Space group Pbam (No. 55), 32 atoms in the conventional cell
Cell: a = 7.205 Å, b = 8.301 Å, c = 5.584 Å
Y ×4 at 0.8575 0.3263 0.0000; neighbours 8 O at 2.27–2.47 Å
Al ×4 at 0.0000 0.0000 0.2496; neighbours 6 O at 1.87–1.93 Å
Ge ×4 at 0.6196 0.1440 0.5000; neighbours 5 O at 1.74–1.90 Å
O ×4 at 0.8378 0.0533 0.0000; neighbours 2 Al at 1.87 Å, 2 Y at 2.27–2.35 Å
O ×4 at 0.8458 0.0693 0.5000; neighbours 1 Ge at 1.74 Å, 2 Al at 1.88 Å
O ×8 at 0.6055 0.2870 0.2544; neighbours 1 Ge at 1.82 Å, 1 Al at 1.93 Å, 2 Y at 2.33–2.47 Å
O ×4 at 0.5000 0.0000 0.2863; neighbours 2 Ge at 1.90 Å, 2 Y at 2.39 Å
Volume 83.5 Å³ per formula unit, formation energy -25.45 eV per formula unit

Pd4Al3Ge
Space group R3 (No. 146), 24 atoms in the conventional cell
Cell: a = 6.888 Å, c = 8.356 Å
Al ×9 at 0.1084 0.3998 0.0505; neighbours 7 Pd at 2.56–2.67 Å, 4 Al at 2.97–3.01 Å, 1 Ge at 3.01 Å
Ge ×3 at 0.0000 0.0000 0.8447; neighbours 7 Pd at 2.53–2.66 Å, 3 Al at 3.01 Å
Pd ×3 at 0.3333 0.6667 0.8141; neighbours 1 Ge at 2.53 Å, 6 Al at 2.60–2.61 Å, 6 Pd at 2.99–3.01 Å
Pd ×9 at 0.2329 0.2632 0.6188; neighbours 2 Ge at 2.55–2.66 Å, 5 Al at 2.56–2.67 Å, 6 Pd at 2.98–3.01 Å
Volume 114.4 Å³ per formula unit, formation energy -6.67 eV per formula unit

Pr2Al3Ge
Space group Pmm2 (No. 25), 6 atoms in the conventional cell
Cell: a = 4.204 Å, b = 4.331 Å, c = 7.494 Å
Pr ×1 at 0.5000 0.0000 0.0064; neighbours 2 Ge at 3.24 Å, 10 Al at 3.25–3.31 Å, 8 Pr at 4.20–4.41 Å
Pr ×1 at 0.5000 0.5000 0.4944; neighbours 8 Al at 3.23–3.29 Å, 4 Ge at 3.25 Å, 8 Pr at 4.20–4.41 Å
Al ×1 at 0.0000 0.5000 0.8313; neighbours 3 Al at 2.50–2.51 Å, 6 Pr at 3.29 Å
Al ×1 at 0.0000 0.5000 0.1668; neighbours 2 Ge at 2.51 Å, 1 Al at 2.51 Å, 6 Pr at 3.23–3.25 Å
Al ×1 at 0.0000 0.0000 0.6660; neighbours 1 Ge at 2.48 Å, 2 Al at 2.50 Å, 6 Pr at 3.28–3.31 Å
Ge ×1 at 0.0000 0.0000 0.3351; neighbours 3 Al at 2.48–2.51 Å, 6 Pr at 3.24 Å
Volume 136.5 Å³ per formula unit, formation energy -4.03 eV per formula unit

ReAlGe
Space group I4mm (No. 107), 6 atoms in the conventional cell
Cell: a = 3.235 Å, c = 8.109 Å
Al ×2 at 0.5000 0.5000 0.1649; neighbours 5 Ge at 2.65–2.68 Å, 5 Re at 2.66–2.69 Å
Re ×2 at 0.5000 0.5000 0.4968; neighbours 5 Ge at 2.62–2.77 Å, 5 Al at 2.66–2.69 Å, 4 Re at 3.23 Å
Ge ×2 at 0.0000 0.0000 0.3383; neighbours 5 Re at 2.62–2.77 Å, 5 Al at 2.65–2.68 Å
Volume 42.4 Å³ per formula unit, formation energy -0.77 eV per formula unit
Same arrangement of atoms: ReAlSi, ReGaAs

---

Crystal structures (±0.05 eV/atom)

LiAlGeO4
Space group R-3 (No. 148), 126 atoms in the conventional cell
Cell: a = 13.695 Å, c = 9.150 Å
Li ×18 at 0.8538 0.3124 0.0733
Al ×18 at 0.8623 0.3180 0.7527
Ge ×18 at 0.3546 0.8841 0.7502
O ×18 at 0.5679 0.1140 0.7686
O ×18 at 0.8705 0.4625 0.0848
O ×18 at 0.9966 0.6670 0.9266
O ×18 at 0.4481 0.5710 0.5973
Volume 82.6 Å³ per formula unit, formation energy −2.641 eV/atom

MgTl3
Space group Fm-3m (No. 225), 16 atoms in the conventional cell
Cell: a = 7.465 Å
Mg ×4 at 0.5000 0.0000 0.5000
Tl ×8 at 0.2500 0.2500 0.2500
Tl ×4 at 0.5000 0.5000 0.5000
Volume 104.0 Å³ per formula unit, formation energy 0.014 eV/atom

CuB5
Space group Pbcm (No. 57), 48 atoms in the conventional cell
Cell: a = 6.898 Å, b = 10.856 Å, c = 5.845 Å
Cu ×4 at 0.8810 0.8251 0.7500
Cu ×4 at 0.4931 0.7646 0.7500
B ×4 at 0.3504 0.9323 0.7500
B ×4 at 0.6132 0.9498 0.7500
B ×8 at 0.2800 0.0447 0.5183
B ×8 at 0.1222 0.9261 0.5986
B ×4 at 0.2551 0.1576 0.7500
B ×8 at 0.0473 0.1030 0.6015
B ×4 at 0.4481 0.0732 0.7500
Volume 54.7 Å³ per formula unit, formation energy 0.427 eV/atom

Sr4ZnIr3O12
Space group P-1 (No. 2), 20 atoms in the conventional cell
Cell: a = 5.548 Å, b = 5.586 Å, c = 7.845 Å, α = 89.91 °, β = 89.38 °, γ = 89.94 °
Sr ×2 at 0.4781 0.4975 0.2393
Sr ×2 at 0.9747 0.9933 0.2397
Zn ×1 at 0.5000 0.0000 0.0000
Ir ×1 at 0.0000 0.5000 0.5000
Ir ×1 at 0.5000 0.0000 0.5000
Ir ×1 at 0.0000 0.5000 0.0000
O ×2 at 0.2258 0.7592 0.0264
O ×2 at 0.6971 0.6986 0.4682
O ×2 at 0.8020 0.1974 0.5277
O ×2 at 0.2629 0.2761 0.9695
O ×2 at 0.0129 0.4332 0.2491
O ×2 at 0.5053 0.0514 0.2607
Volume 243.1 Å³ per formula unit, formation energy −1.897 eV/atom

---

G2AlGe6 (C2/m), G = Ce, Pr, Nd, Sm, Gd and Tb (±5 kJ/mol per atom)

compound  a (Å)  b (Å)  c (Å)   β (°)  volume per formula unit (Å³)  G–Ge distance (Å)  energy of formation (kJ/mol)
Ce2AlGe6  8.307  8.632  10.635  101.5  186.8                         3.08               −468
Pr2AlGe6  8.286  8.636  10.657  101.5  186.8                         3.09               −467
Nd2AlGe6  8.269  8.615  10.613  101.5  185.2                         3.07               −460
Sm2AlGe6  8.242  8.579  10.552  101.6  182.7                         3.05               −444
Gd2AlGe6  8.251  8.521  10.502  101.9  180.7                         3.03               −413
Tb2AlGe6  8.239  8.486  10.458  101.9  178.8                         3.02               −409